## Relaxed crystal structures (computed, machine-learned potential, ±0.03 eV/atom)

Cs2TlInF6
Space group Fm-3m (No. 225), 40 atoms in the conventional cell
Cell: a = 9.382 Å
Cs ×8 at 0.7500 0.7500 0.2500; neighbours 12 F at 3.33 Å
Tl ×4 at 0.0000 0.0000 0.5000; neighbours 6 F at 2.63 Å
In ×4 at 0.0000 0.5000 0.5000; neighbours 6 F at 2.06 Å
F ×24 at 0.7802 0.0000 0.0000; neighbours 1 In at 2.06 Å, 1 Tl at 2.63 Å, 4 Cs at 3.33 Å
Volume 206.4 Å³ per formula unit, formation energy -2.718 eV/atom

Cs2YInF6
Space group Fm-3m (No. 225), 40 atoms in the conventional cell
Cell: a = 9.535 Å
Cs ×8 at 0.7500 0.7500 0.7500; neighbours 12 F at 3.38 Å
Y ×4 at 0.5000 0.0000 0.5000; neighbours 6 F at 2.16 Å
In ×4 at 0.5000 0.5000 0.5000; neighbours 6 F at 2.61 Å
F ×24 at 0.2262 0.5000 0.5000; neighbours 1 Y at 2.16 Å, 1 In at 2.61 Å, 4 Cs at 3.38 Å
Volume 216.7 Å³ per formula unit, formation energy -3.289 eV/atom

Cs2IrF6
Space group P-3m1 (No. 164), 9 atoms in the conventional cell
Cell: a = 6.189 Å, c = 4.907 Å
Cs ×2 at 0.6667 0.3333 0.7047; neighbours 12 F at 3.09–3.19 Å
Ir ×1 at 0.0000 0.0000 0.0000; neighbours 6 F at 1.94 Å
F ×6 at 0.3020 0.1510 0.2176; neighbours 1 Ir at 1.94 Å, 4 Cs at 3.09–3.19 Å
Volume 162.8 Å³ per formula unit, formation energy -2.373 eV/atom

CsK2IrF6
Space group Fm-3m (No. 225), 40 atoms in the conventional cell
Cell: a = 9.384 Å
Cs ×4 at 0.0000 0.0000 0.0000; neighbours 6 F at 2.69 Å
K ×8 at 0.7500 0.7500 0.7500; neighbours 12 F at 3.34 Å
Ir ×4 at 0.5000 0.0000 0.0000; neighbours 6 F at 2.00 Å
F ×24 at 0.0000 0.0000 0.7130; neighbours 1 Ir at 2.00 Å, 1 Cs at 2.69 Å, 4 K at 3.34 Å
Volume 206.6 Å³ per formula unit, formation energy -2.329 eV/atom

Cs2NaIrF6
Space group Fm-3m (No. 225), 40 atoms in the conventional cell
Cell: a = 8.700 Å
Cs ×8 at 0.7500 0.2500 0.2500; neighbours 12 F at 3.08 Å
Na ×4 at 0.0000 0.5000 0.0000; neighbours 6 F at 2.33 Å
Ir ×4 at 0.0000 0.5000 0.5000; neighbours 6 F at 2.02 Å
F ×24 at 0.7323 0.5000 0.0000; neighbours 1 Ir at 2.02 Å, 1 Na at 2.33 Å, 4 Cs at 3.08 Å
Volume 164.6 Å³ per formula unit, formation energy -2.518 eV/atom

Cs2RbIrF6
Space group Fm-3m (No. 225), 40 atoms in the conventional cell
Cell: a = 9.226 Å
Cs ×8 at 0.2500 0.2500 0.7500; neighbours 12 F at 3.28 Å
Rb ×4 at 0.0000 0.0000 0.5000; neighbours 6 F at 2.61 Å
Ir ×4 at 0.0000 0.0000 0.0000; neighbours 6 F at 2.01 Å
F ×24 at 0.7176 0.0000 0.5000; neighbours 1 Ir at 2.01 Å, 1 Rb at 2.61 Å, 4 Cs at 3.28 Å
Volume 196.3 Å³ per formula unit, formation energy -2.493 eV/atom